## Relaxed crystal structures (calculated, from a machine-learned potential, ±0.05 eV per atom)

ScCd3
Space group P6_3/mmc (No. 194), 8 atoms in the conventional cell
Cell: a = 6.281 Å, c = 4.829 Å
Sc ×2; neighbours 12 Cd at 3.02–3.14 Å
Cd ×6; neighbours 8 Cd at 3.02–3.15 Å, 4 Sc at 3.02–3.14 Å
Volume 82.5 Å³ per formula unit, formation energy -0.91 eV per formula unit

---

LiFeF4
Space group Pbcn (No. 60), 24 atoms in the conventional cell
Cell: a = 4.491 Å, b = 11.675 Å, c = 4.911 Å
Li ×4; neighbours 6 F at 2.03–2.10 Å
Fe ×4; neighbours 6 F at 1.84–2.02 Å
F ×8; neighbours 2 Fe at 1.95–2.02 Å, 1 Li at 2.05 Å
F ×8; neighbours 1 Fe at 1.84 Å, 2 Li at 2.03–2.10 Å
Volume 64.4 Å³ per formula unit, formation energy -16.55 eV per formula unit